## Crystal structures (computed, ±0.03 eV/atom)

### NaCu4As3O12
Space group C2/c (No. 15), 80 atoms in the conventional cell
Cell: a = 11.970 Å, b = 12.379 Å, c = 7.263 Å, β = 118.06 °
Na ×4; neighbours 8 O at 2.46–2.79 Å
Cu ×4; neighbours 4 O at 1.90 Å
Cu ×8; neighbours 6 O at 1.93–2.46 Å
Cu ×4; neighbours 4 O at 1.95–1.98 Å
As ×8; neighbours 4 O at 1.67–1.71 Å
As ×4; neighbours 4 O at 1.67–1.73 Å
O ×8; neighbours 1 As at 1.67 Å, 1 Cu at 1.97 Å, 2 Na at 2.46–2.58 Å
O ×8; neighbours 1 As at 1.73 Å, 2 Cu at 1.91–1.93 Å
O ×8; neighbours 1 As at 1.71 Å, 2 Cu at 1.90–1.98 Å
O ×8; neighbours 1 As at 1.67 Å, 2 Cu at 1.97–2.46 Å
O ×8; neighbours 1 As at 1.68 Å, 2 Cu at 1.95–2.30 Å, 1 Na at 2.63 Å
O ×8; neighbours 1 As at 1.67 Å, 1 Cu at 1.97 Å, 1 Na at 2.79 Å
Volume 237.4 Å³ per formula unit, formation energy -1.344 eV/atom

### Na5Cu3As4O16
Space group P-1 (No. 2), 28 atoms in the conventional cell
Cell: a = 5.283 Å, b = 8.362 Å, c = 9.264 Å, α = 63.89 °, β = 89.57 °, γ = 73.80 °
Na ×1; neighbours 6 O at 2.34–2.65 Å
Na ×2; neighbours 6 O at 2.31–2.71 Å
Na ×2; neighbours 6 O at 2.29–2.98 Å
Cu ×1; neighbours 4 O at 1.92–2.01 Å
Cu ×2; neighbours 5 O at 1.93–2.18 Å
As ×2; neighbours 4 O at 1.66–1.72 Å
As ×2; neighbours 4 O at 1.65–1.73 Å
O ×2; neighbours 1 As at 1.72 Å, 2 Cu at 2.01–2.03 Å, 1 Na at 2.71 Å
O ×2; neighbours 1 As at 1.67 Å, 1 Cu at 1.93 Å, 1 Na at 2.34 Å
O ×2; neighbours 1 As at 1.70 Å, 1 Cu at 1.92 Å, 2 Na at 2.35–2.40 Å
O ×2; neighbours 1 As at 1.66 Å, 4 Na at 2.29–2.98 Å
O ×2; neighbours 1 As at 1.70 Å, 1 Cu at 1.95 Å, 2 Na at 2.31–2.65 Å
O ×2; neighbours 1 As at 1.71 Å, 1 Cu at 1.96 Å, 2 Na at 2.38–2.40 Å
O ×2; neighbours 1 As at 1.65 Å, 1 Cu at 2.18 Å, 1 Na at 2.31 Å
O ×2; neighbours 1 As at 1.73 Å, 2 Na at 2.36–2.48 Å
Volume 349.8 Å³ per formula unit, formation energy -1.556 eV/atom

### NaCuAsO4
Space group P2_1/c (No. 14), 56 atoms in the conventional cell
Cell: a = 5.960 Å, b = 10.790 Å, c = 10.337 Å, β = 91.44 °
Na ×4; neighbours 7 O at 2.35–2.79 Å
Na ×4; neighbours 6 O at 2.30–2.45 Å
Cu ×4; neighbours 5 O at 1.92–2.21 Å
Cu ×4; neighbours 5 O at 1.91–2.19 Å
As ×4; neighbours 4 O at 1.66–1.71 Å
As ×4; neighbours 4 O at 1.68 Å
O ×4; neighbours 1 As at 1.69 Å, 1 Cu at 2.21 Å, 2 Na at 2.42–2.45 Å
O ×4; neighbours 1 As at 1.67 Å, 1 Cu at 2.06 Å, 2 Na at 2.35 Å
O ×4; neighbours 1 As at 1.68 Å, 1 Cu at 2.01 Å, 2 Na at 2.30–2.42 Å
O ×4; neighbours 1 As at 1.68 Å, 2 Cu at 1.93–2.19 Å
O ×4; neighbours 1 As at 1.69 Å, 1 Cu at 1.91 Å, 2 Na at 2.38–2.42 Å
O ×4; neighbours 1 As at 1.69 Å, 1 Cu at 2.06 Å, 2 Na at 2.41–2.45 Å
O ×4; neighbours 1 As at 1.71 Å, 2 Cu at 1.96–2.09 Å, 1 Na at 2.79 Å
O ×4; neighbours 1 As at 1.66 Å, 1 Cu at 1.92 Å, 2 Na at 2.36–2.62 Å
Volume 83.1 Å³ per formula unit, formation energy -1.540 eV/atom

### Na7Cu4As5O20
Space group C2/c (No. 15), 288 atoms in the conventional cell
Cell: a = 7.810 Å, b = 15.271 Å, c = 30.073 Å, β = 93.03 °
Na ×8; neighbours 6 O at 2.26–2.81 Å
Na ×8; neighbours 6 O at 2.27–2.71 Å
Na ×8; neighbours 6 O at 2.25–2.64 Å
Na ×8; neighbours 6 O at 2.21–2.80 Å
Na ×8; neighbours 8 O at 2.35–2.96 Å
Na ×8; neighbours 8 O at 2.36–2.95 Å
Na ×8; neighbours 7 O at 2.38–2.95 Å
Cu ×8; neighbours 5 O at 1.90–2.15 Å
Cu ×8; neighbours 5 O at 1.91–2.40 Å
Cu ×8; neighbours 5 O at 1.91–2.15 Å
Cu ×8; neighbours 4 O at 1.88–1.96 Å
As ×8; neighbours 4 O at 1.66–1.69 Å
As ×8; neighbours 4 O at 1.66–1.70 Å
As ×8; neighbours 4 O at 1.67–1.70 Å
As ×8; neighbours 4 O at 1.68–1.70 Å
As ×8; neighbours 4 O at 1.66–1.70 Å
O ×8; neighbours 1 As at 1.66 Å, 3 Na at 2.34–2.80 Å
O ×8; neighbours 1 As at 1.68 Å, 1 Cu at 1.91 Å, 2 Na at 2.27–2.49 Å
O ×8; neighbours 1 As at 1.68 Å, 1 Cu at 1.88 Å, 2 Na at 2.21–2.96 Å
O ×8; neighbours 1 As at 1.69 Å, 2 Cu at 1.96–2.15 Å, 1 Na at 2.63 Å
O ×8; neighbours 1 As at 1.66 Å, 4 Na at 2.36–2.95 Å
O ×8; neighbours 1 As at 1.67 Å, 1 Cu at 1.90 Å, 2 Na at 2.32–2.55 Å
O ×8; neighbours 1 As at 1.68 Å, 1 Cu at 1.92 Å, 2 Na at 2.25–2.95 Å
O ×8; neighbours 1 As at 1.70 Å, 2 Cu at 1.93 Å, 1 Na at 2.63 Å
O ×8; neighbours 1 As at 1.67 Å, 1 Cu at 2.10 Å, 2 Na at 2.34 Å
O ×8; neighbours 1 As at 1.68 Å, 1 Cu at 2.15 Å, 2 Na at 2.32–2.37 Å
O ×8; neighbours 1 As at 1.69 Å, 1 Cu at 1.92 Å, 2 Na at 2.68–2.71 Å
O ×8; neighbours 1 As at 1.70 Å, 1 Cu at 2.10 Å, 3 Na at 2.45–2.73 Å
O ×8; neighbours 1 As at 1.69 Å, 1 Cu at 2.06 Å, 2 Na at 2.48–2.54 Å
O ×8; neighbours 1 As at 1.68 Å, 4 Na at 2.32–2.67 Å
O ×8; neighbours 1 As at 1.70 Å, 1 Cu at 1.90 Å, 2 Na at 2.37 Å
O ×8; neighbours 1 As at 1.70 Å, 1 Cu at 2.04 Å, 3 Na at 2.43–2.95 Å
O ×8; neighbours 1 As at 1.66 Å, 1 Cu at 2.14 Å, 2 Na at 2.26–2.36 Å
O ×8; neighbours 1 As at 1.69 Å, 1 Cu at 1.91 Å, 2 Na at 2.32–2.50 Å
O ×8; neighbours 1 As at 1.70 Å, 1 Cu at 2.09 Å, 3 Na at 2.48–2.80 Å
O ×8; neighbours 1 As at 1.69 Å, 1 Cu at 2.40 Å, 3 Na at 2.42–2.79 Å
Volume 447.7 Å³ per formula unit, formation energy -1.638 eV/atom

### Cu3AsO7
Space group P-1 (No. 2), 44 atoms in the conventional cell
Cell: a = 5.969 Å, b = 7.779 Å, c = 11.518 Å, α = 78.10 °, β = 88.17 °, γ = 87.43 °
Cu ×2; neighbours 5 O at 1.81–2.47 Å
Cu ×2; neighbours 4 O at 1.79–1.91 Å
Cu ×2; neighbours 4 O at 1.80–1.91 Å
Cu ×2; neighbours 4 O at 1.78–1.94 Å
Cu ×2; neighbours 6 O at 1.88–2.29 Å
Cu ×2; neighbours 6 O at 1.92–2.46 Å
As ×2; neighbours 4 O at 1.66–1.73 Å
As ×2; neighbours 4 O at 1.65–1.74 Å
O ×2; neighbours 1 As at 1.68 Å, 2 Cu at 1.98 Å
O ×2; neighbours 1 As at 1.66 Å, 2 Cu at 1.91–2.28 Å
O ×2; neighbours 1 As at 1.71 Å, 1 Cu at 1.82 Å
O ×2; neighbours 1 As at 1.70 Å, 1 Cu at 1.81 Å
O ×2; neighbours 1 As at 1.73 Å, 2 Cu at 1.91–1.94 Å
O ×2; neighbours 1 As at 1.74 Å, 2 Cu at 1.87–1.91 Å
O ×2; neighbours 1 As at 1.66 Å, 1 Cu at 2.00 Å
O ×2; neighbours 1 As at 1.65 Å, 1 Cu at 2.10 Å
O ×2; neighbours 3 Cu at 1.82–1.97 Å
O ×2; neighbours 3 Cu at 1.79–2.46 Å
O ×2; neighbours 3 Cu at 1.81–1.88 Å
O ×2; neighbours 3 Cu at 1.82–2.00 Å
O ×2; neighbours 3 Cu at 1.78–2.47 Å
O ×2; neighbours 2 Cu at 1.83–1.92 Å
Volume 130.7 Å³ per formula unit, formation energy -0.674 eV/atom

### CuAsO3
Space group Pmma (No. 51), 10 atoms in the conventional cell
Cell: a = 8.297 Å, b = 3.220 Å, c = 4.662 Å
Cu ×2; neighbours 4 O at 2.02 Å
As ×2; neighbours 4 O at 1.71–1.82 Å
O ×2; neighbours 2 As at 1.82 Å
O ×4; neighbours 1 As at 1.71 Å, 2 Cu at 2.02 Å
Volume 62.3 Å³ per formula unit, formation energy -1.024 eV/atom

### CuAsO3
Space group R-3 (No. 148), 30 atoms in the conventional cell
Cell: a = 4.869 Å, c = 15.200 Å
Cu ×6; neighbours 3 O at 2.07 Å
As ×6; neighbours 6 O at 1.82–1.84 Å, 3 As at 2.81 Å
O ×18; neighbours 2 As at 1.82–1.84 Å, 1 Cu at 2.07 Å
Volume 52.0 Å³ per formula unit, formation energy -1.134 eV/atom

### Cu2AsO5
Space group P2_1/c (No. 14), 32 atoms in the conventional cell
Cell: a = 5.681 Å, b = 8.615 Å, c = 9.891 Å, β = 124.74 °
Cu ×4; neighbours 5 O at 1.93–2.11 Å
Cu ×4; neighbours 5 O at 1.82–2.38 Å
As ×4; neighbours 4 O at 1.65–1.73 Å
O ×4; neighbours 1 As at 1.70 Å, 2 Cu at 1.96 Å
O ×4; neighbours 1 As at 1.73 Å, 2 Cu at 1.89–1.90 Å
O ×4; neighbours 3 Cu at 1.82–1.93 Å
O ×4; neighbours 1 As at 1.65 Å, 2 Cu at 2.11–2.38 Å
O ×4; neighbours 1 As at 1.67 Å, 1 Cu at 1.93 Å
Volume 99.5 Å³ per formula unit, formation energy -1.000 eV/atom

* * *

## Crystal structure (±0.03 eV per atom)

Cu2As2O7
Space group C2/c (No. 15), 44 atoms in the conventional cell
Cell: a = 7.242 Å, b = 8.220 Å, c = 9.741 Å, β = 111.12 °
Cu ×8 at 0.4690 0.8160 0.0096; neighbours 5 O at 1.92–2.25 Å
As ×8 at 0.8014 0.9872 0.2943; neighbours 4 O at 1.64–1.73 Å
O ×8 at 0.8885 0.4994 0.8680; neighbours 1 As at 1.68 Å, 2 Cu at 1.98 Å
O ×8 at 0.6645 0.6584 0.1132; neighbours 1 As at 1.64 Å, 1 Cu at 1.92 Å
O ×8 at 0.7337 0.6691 0.6095; neighbours 1 As at 1.66 Å, 2 Cu at 1.93–2.25 Å
O ×4 at 0.5000 0.5778 0.7500; neighbours 2 As at 1.73 Å
Volume 135.2 Å³ per formula unit, formation energy -13.82 eV per formula unit